Crystal structures (calculated, machine-learned potential, ±5 kJ/mol per atom)

### TmRh4B4
Space group Ccce (No. 68), 108 atoms in the conventional cell, origin choice 2
Cell: a = 7.426 Å, b = 22.237 Å, c = 7.448 Å
Tm ×8 at 0.5000 0.5828 0.2500; neighbours 12 Rh at 2.88–3.21 Å, 12 B at 2.93–3.22 Å
Tm ×4 at 0.0000 0.7500 0.2500; neighbours 12 Rh at 2.94–3.16 Å, 12 B at 2.95–3.12 Å
B ×16 at 0.1390 0.6395 0.4208; neighbours 1 B at 1.77 Å, 5 Rh at 2.17–2.24 Å, 3 Tm at 2.94–3.22 Å
B ×16 at 0.1685 0.5287 0.1110; neighbours 1 B at 1.76 Å, 5 Rh at 2.14–2.23 Å, 3 Tm at 2.93–3.20 Å
B ×16 at 0.3527 0.8030 0.4151; neighbours 1 B at 1.77 Å, 5 Rh at 2.15–2.22 Å, 3 Tm at 2.97–3.12 Å
Rh ×16 at 0.1186 0.5415 0.4033; neighbours 5 B at 2.15–2.23 Å, 6 Rh at 2.69–3.04 Å, 3 Tm at 2.88–3.19 Å
Rh ×16 at 0.1520 0.6245 0.1334; neighbours 5 B at 2.14–2.24 Å, 6 Rh at 2.67–3.04 Å, 3 Tm at 2.88–3.21 Å
Rh ×16 at 0.3530 0.7067 0.3728; neighbours 5 B at 2.15–2.22 Å, 6 Rh at 2.66–3.10 Å, 3 Tm at 2.94–3.16 Å
Volume 102.5 Å³ per formula unit, formation energy -497 kJ/mol

---

### Lu2I2O
Space group P-4m2 (No. 115), 5 atoms in the conventional cell
Cell: a = 3.777 Å, c = 9.009 Å
Lu ×2 at 0.0000 0.5000 0.6210; neighbours 2 O at 2.18 Å, 5 I at 3.22–3.98 Å
I ×2 at 0.0000 0.5000 0.1792; neighbours 5 Lu at 3.22–3.98 Å
O ×1 at 0.0000 0.0000 0.5000; neighbours 4 Lu at 2.18 Å
Volume 128.5 Å³ per formula unit, formation energy -1048 kJ/mol

---

### Mg6HfSb
Space group Amm2 (No. 38), 16 atoms in the conventional cell
Cell: a = 5.049 Å, b = 6.421 Å, c = 10.795 Å
Hf ×2 at 0.0000 0.5000 0.1703; neighbours 2 Sb at 3.05 Å, 10 Mg at 3.11–3.21 Å
Mg ×4 at 0.5000 0.2480 0.0820; neighbours 8 Mg at 3.07–3.24 Å, 2 Sb at 3.12–3.16 Å, 2 Hf at 3.15 Å
Mg ×2 at 0.5000 0.5000 0.8321; neighbours 10 Mg at 3.11–3.15 Å, 2 Sb at 3.21 Å
Mg ×4 at 0.0000 0.2595 0.9200; neighbours 8 Mg at 3.07–3.33 Å, 2 Hf at 3.11–3.17 Å, 2 Sb at 3.18 Å
Mg ×2 at 0.0000 0.5000 0.6645; neighbours 10 Mg at 3.11–3.16 Å, 2 Hf at 3.21 Å
Sb ×2 at 0.5000 0.5000 0.3289; neighbours 2 Hf at 3.05 Å, 10 Mg at 3.12–3.21 Å
Volume 175.0 Å³ per formula unit, formation energy -29 kJ/mol

---

### CrRh2Ga
Space group Fm-3m (No. 225), 16 atoms in the conventional cell
Cell: a = 5.995 Å
Cr ×4 at 0.0000 0.0000 0.5000; neighbours 8 Rh at 2.60 Å, 6 Ga at 3.00 Å
Ga ×4 at 0.5000 0.5000 0.0000; neighbours 8 Rh at 2.60 Å, 6 Cr at 3.00 Å
Rh ×8 at 0.2500 0.7500 0.7500; neighbours 4 Cr at 2.60 Å, 4 Ga at 2.60 Å, 6 Rh at 3.00 Å
Volume 53.9 Å³ per formula unit, formation energy -172 kJ/mol

---

### Ca14MnSb11
Space group I4_1/acd (No. 142), 208 atoms in the conventional cell, origin choice 2
Cell: a = 16.632 Å, c = 22.092 Å
Ca ×32 at 0.8232 0.2935 0.5781; neighbours 6 Sb at 3.17–3.22 Å, 7 Ca at 3.59–4.22 Å
Ca ×32 at 0.6261 0.7727 0.2460; neighbours 6 Sb at 3.15–3.74 Å, 1 Mn at 3.56 Å, 8 Ca at 3.79–4.40 Å
Ca ×16 at 0.2500 0.1059 0.0000; neighbours 6 Sb at 3.13–3.36 Å, 8 Ca at 3.66–3.90 Å
Ca ×32 at 0.8204 0.5929 0.6569; neighbours 6 Sb at 3.16–3.76 Å, 6 Ca at 3.59–4.40 Å, 1 Mn at 4.03 Å
Mn ×8 at 0.5000 0.7500 0.8750; neighbours 4 Sb at 2.74 Å, 8 Ca at 3.56–4.03 Å
Sb ×16 at 0.6350 0.8850 0.1250; neighbours 1 Sb at 3.18 Å, 8 Ca at 3.18–3.36 Å
Sb ×32 at 0.0042 0.6098 0.6904; neighbours 1 Mn at 2.74 Å, 7 Ca at 3.15–3.74 Å
Sb ×32 at 0.7753 0.3801 0.7033; neighbours 8 Ca at 3.13–3.76 Å
Sb ×8 at 0.0000 0.2500 0.6250; neighbours 2 Sb at 3.18 Å, 8 Ca at 3.20–3.42 Å
Volume 763.9 Å³ per formula unit, formation energy -2809 kJ/mol

---

### LiFeP2O7
Space group P2_1/c (No. 14), 44 atoms in the conventional cell
Cell: a = 6.852 Å, b = 8.314 Å, c = 9.116 Å, β = 111.55 °
Li ×4 at 0.8164 0.5830 0.9124; neighbours 4 O at 1.91–2.18 Å
Fe ×4 at 0.6886 0.9349 0.8060; neighbours 5 O at 1.90–1.98 Å
P ×4 at 0.4776 0.7165 0.5318; neighbours 4 O at 1.51–1.56 Å
P ×4 at 0.0708 0.7335 0.2419; neighbours 4 O at 1.48–1.60 Å
O ×4 at 0.5060 0.5837 0.6515; neighbours 1 P at 1.51 Å, 1 Fe at 1.96 Å
O ×4 at 0.4784 0.8816 0.6055; neighbours 1 P at 1.53 Å, 1 Fe at 1.92 Å
O ×4 at 0.6400 0.7845 0.9539; neighbours 1 P at 1.52 Å, 1 Fe at 1.96 Å, 1 Li at 2.18 Å
O ×4 at 0.2562 0.6837 0.4027; neighbours 2 P at 1.56–1.60 Å
O ×4 at 0.1184 0.2375 0.2075; neighbours 1 P at 1.53 Å, 1 Fe at 1.98 Å, 1 Li at 1.99 Å
O ×4 at 0.1217 0.9016 0.2001; neighbours 1 P at 1.52 Å, 1 Fe at 1.90 Å
O ×4 at 0.0538 0.6105 0.1200; neighbours 1 P at 1.48 Å, 2 Li at 1.91–2.00 Å
Volume 120.7 Å³ per formula unit, formation energy -2522 kJ/mol